# Average Li voltages between lowest structures, 0 K (computed, machine-learned potential, ±0.13 V)

{"composition without Li": "CuH4O4", "step": "LiCuH4O4 to Li2CuH4O4", "Li per unit of it": "1 to 2", "voltage against Li metal (V)": "3.55"}
{"composition without Li": "CuHo2Si4O12", "step": "CuHo2Si4O12 to LiCuHo2Si4O12", "Li per unit of it": "0 to 1", "voltage against Li metal (V)": "2.17"}
{"composition without Li": "CuMn3O8", "step": "Li2CuMn3O8 to Li4CuMn3O8", "Li per unit of it": "2 to 4", "voltage against Li metal (V)": "2.81"}
{"composition without Li": "CuMn3P4O16", "step": "Li4CuMn3P4O16 to Li5CuMn3P4O16", "Li per unit of it": "4 to 5", "voltage against Li metal (V)": "2.20"}
{"composition without Li": "CuO", "step": "CuO to LiCu2O2", "Li per unit of it": "0 to 0.5", "voltage against Li metal (V)": "2.64"}
{"composition without Li": "CuO", "step": "LiCu2O2 to LiCuO", "Li per unit of it": "0.5 to 1", "voltage against Li metal (V)": "2.51"}
{"composition without Li": "CuO2", "step": "LiCuO2 to Li2CuO2", "Li per unit of it": "1 to 2", "voltage against Li metal (V)": "3.06"}


# Median bond lengths in relaxed crystals

bond,neighbours,"average length, median (Å)","average length, middle 80% (Å)",crystals,example
Cu(II)–O,4,1.95,1.92–1.98,242,Sr2Cu2AlGaO7
Ag(II)–O,4,2.09,2.01–2.16,13,Ag2MgSc2O6
Au(II)–O,4,2.01,1.99–2.08,6,SrAuO2


# Mixtures of solids and their lowest-energy products at 0 K

CuO + Co = Cu + CoO   -0.80 ± 0.06 eV
Rh2Se3 + IrSe2: no products of lower energy found
LaI3 + SiI4: no products of lower energy found
MgI2 + PrI3: no products of lower energy found


# Cu3A4O12 in Im-3 (No. 204): A = Cr, Mn, Co and Ni (±0.03 eV/atom)

compound,a (Å),A–O distance (Å),formation energy (eV/atom)
Cu3Cr4O12,7.120,1.90,-1.489
Cu3Mn4O12,7.094,1.89,-1.360
Cu3Co4O12,7.010,1.87,-0.784
Cu3Ni4O12,7.043,1.88,-0.609


# Relaxed crystal structures (±3 kJ/mol per atom)

### Sr2CuSe3O9
Space group P-1 (No. 2), 30 atoms in the conventional cell
Cell: a = 7.168 Å, b = 7.695 Å, c = 8.582 Å, α = 102.67 °, β = 105.17 °, γ = 96.13 °
Sr ×2; neighbours 8 O at 2.52–2.85 Å
Sr ×2; neighbours 8 O at 2.51–2.78 Å
Cu ×2; neighbours 5 O at 1.96–2.19 Å
Se ×2; neighbours 3 O at 1.67–1.69 Å
Se ×2; neighbours 3 O at 1.68–1.73 Å
Se ×2; neighbours 3 O at 1.68–1.72 Å
O ×2; neighbours 1 Se at 1.70 Å, 1 Cu at 1.97 Å, 1 Sr at 2.56 Å
O ×2; neighbours 1 Se at 1.73 Å, 1 Cu at 2.02 Å, 2 Sr at 2.70–2.85 Å
O ×2; neighbours 1 Se at 1.68 Å, 2 Sr at 2.57–2.61 Å
O ×2; neighbours 1 Se at 1.69 Å, 1 Cu at 1.96 Å, 1 Sr at 2.53 Å
O ×2; neighbours 1 Se at 1.69 Å, 1 Cu at 2.19 Å, 1 Sr at 2.53 Å
O ×2; neighbours 1 Se at 1.67 Å, 2 Sr at 2.51 Å
O ×2; neighbours 1 Se at 1.69 Å, 3 Sr at 2.64–2.69 Å
O ×2; neighbours 1 Se at 1.68 Å, 2 Sr at 2.60–2.78 Å
O ×2; neighbours 1 Se at 1.72 Å, 1 Cu at 2.00 Å, 2 Sr at 2.66–2.71 Å
Volume 219.5 Å³ per formula unit, formation energy -2541 kJ/mol

### TlCu2Se2O10
Space group C2/m (No. 12), 30 atoms in the conventional cell
Cell: a = 9.279 Å, b = 6.095 Å, c = 8.474 Å, β = 116.51 °
Tl ×2; neighbours 6 O at 2.84–3.03 Å
Cu ×4; neighbours 6 O at 1.81–2.36 Å
Se ×4; neighbours 4 O at 1.60–1.68 Å
O ×4; neighbours 1 Se at 1.63 Å, 2 Cu at 2.36 Å
O ×4; neighbours 1 Se at 1.60 Å, 1 Tl at 3.03 Å
O ×8; neighbours 1 Se at 1.68 Å, 1 Cu at 1.86 Å, 1 Tl at 2.84 Å
O ×4; neighbours 2 Cu at 1.81 Å
Volume 214.4 Å³ per formula unit, formation energy -823 kJ/mol

### CuVSe2O7
Space group P2_1/c (No. 14), 44 atoms in the conventional cell
Cell: a = 7.934 Å, b = 8.870 Å, c = 8.425 Å, β = 100.57 °
V ×4; neighbours 6 O at 1.61–2.19 Å
Cu ×4; neighbours 5 O at 1.93–2.47 Å
Se ×4; neighbours 3 O at 1.67–1.74 Å
Se ×4; neighbours 3 O at 1.68–1.71 Å
O ×4; neighbours 1 V at 1.61 Å
O ×4; neighbours 1 Se at 1.68 Å, 1 V at 2.03 Å
O ×4; neighbours 1 Se at 1.71 Å, 2 Cu at 1.97 Å
O ×4; neighbours 1 Se at 1.71 Å, 2 V at 2.09–2.19 Å
O ×4; neighbours 1 Se at 1.70 Å, 1 V at 1.98 Å, 1 Cu at 2.47 Å
O ×4; neighbours 1 Se at 1.74 Å, 1 Cu at 1.99 Å, 1 V at 2.01 Å
O ×4; neighbours 1 Se at 1.67 Å, 1 Cu at 1.93 Å
Volume 145.7 Å³ per formula unit, formation energy -1434 kJ/mol

### CuY2Se2O
Space group P-3m1 (No. 164), 6 atoms in the conventional cell
Cell: a = 3.732 Å, c = 9.174 Å
Y ×2; neighbours 3 O at 2.52 Å, 3 Se at 2.78 Å
Cu ×1; neighbours 6 Se at 2.64 Å
Se ×2; neighbours 3 Cu at 2.64 Å, 3 Y at 2.78 Å
O ×1; neighbours 6 Y at 2.52 Å
Volume 110.7 Å³ per formula unit, formation energy -1053 kJ/mol

### Cu2YSeO2
Space group R-3m (No. 166), 18 atoms in the conventional cell
Cell: a = 3.502 Å, c = 26.154 Å
Y ×3; neighbours 6 O at 2.27 Å
Cu ×6; neighbours 1 O at 1.90 Å, 3 Se at 2.47 Å
Se ×3; neighbours 6 Cu at 2.47 Å
O ×6; neighbours 1 Cu at 1.90 Å, 3 Y at 2.27 Å
Volume 92.6 Å³ per formula unit, formation energy -1047 kJ/mol

### Cu5Si4O14
Space group P2_1/c (No. 14), 92 atoms in the conventional cell
Cell: a = 9.589 Å, b = 5.389 Å, c = 19.979 Å, β = 90.33 °
Cu ×2; neighbours 4 O at 1.85 Å
Cu ×2; neighbours 4 O at 1.83–1.86 Å
Cu ×4; neighbours 5 O at 1.85–2.24 Å
Cu ×4; neighbours 5 O at 1.90–2.24 Å
Cu ×4; neighbours 4 O at 1.89–1.93 Å
Cu ×4; neighbours 4 O at 1.90–1.94 Å
Si ×4; neighbours 4 O at 1.61–1.63 Å
Si ×4; neighbours 4 O at 1.60–1.63 Å
Si ×4; neighbours 4 O at 1.61–1.64 Å
Si ×4; neighbours 4 O at 1.60–1.66 Å
O ×4; neighbours 2 Si at 1.63 Å
O ×4; neighbours 2 Si at 1.62 Å
O ×4; neighbours 1 Si at 1.62 Å, 2 Cu at 1.85–2.24 Å
O ×4; neighbours 1 Si at 1.60 Å, 2 Cu at 1.90–2.24 Å
O ×4; neighbours 1 Si at 1.64 Å, 2 Cu at 1.83–2.03 Å
O ×4; neighbours 1 Si at 1.66 Å, 2 Cu at 1.85–1.94 Å
O ×4; neighbours 1 Si at 1.61 Å, 2 Cu at 1.91 Å
O ×4; neighbours 1 Si at 1.61 Å, 2 Cu at 1.89 Å
O ×4; neighbours 1 Si at 1.61 Å, 2 Cu at 1.92 Å
O ×4; neighbours 1 Si at 1.60 Å, 2 Cu at 1.92–1.94 Å
O ×4; neighbours 2 Si at 1.61 Å
O ×4; neighbours 2 Si at 1.62 Å
O ×4; neighbours 3 Cu at 1.86–1.99 Å
O ×4; neighbours 3 Cu at 1.85–2.01 Å
Volume 258.1 Å³ per formula unit, formation energy -4252 kJ/mol

### CuSiO3
Space group Pmma (No. 51), 10 atoms in the conventional cell
Cell: a = 8.650 Å, b = 2.830 Å, c = 4.645 Å
Cu ×2; neighbours 4 O at 1.91 Å
Si ×2; neighbours 4 O at 1.61–1.66 Å
O ×4; neighbours 1 Si at 1.61 Å, 2 Cu at 1.91 Å
O ×2; neighbours 2 Si at 1.66 Å
Volume 56.8 Å³ per formula unit, formation energy -1070 kJ/mol

### Cu2SiO4
Space group I-42m (No. 121), 14 atoms in the conventional cell
Cell: a = 5.031 Å, c = 6.316 Å
Cu ×4; neighbours 4 O at 1.95 Å
Si ×2; neighbours 4 O at 1.63 Å
O ×8; neighbours 1 Si at 1.63 Å, 2 Cu at 1.95 Å
Volume 79.9 Å³ per formula unit, formation energy -1176 kJ/mol


# Median bond lengths in relaxed crystals

- Cu–O: neighbours 6, average length, median 2.01 Å, average length, middle 80% 1.94–2.19 Å, crystals 453, example Ba3Sr5Co4Cu4O24
- Ag–O: neighbours 6, average length, median 2.50 Å, average length, middle 80% 2.13–2.58 Å, crystals 188, example Ag4CaMn4O16
- Au–O: neighbours 6, average length, median 2.07 Å, average length, middle 80% 2.02–2.12 Å, crystals 11, example ZnAuO3


# Average Ca voltages between lowest structures, 0 K (±0.12 V)

composition without Ca,step,Ca per unit of it,voltage against Ca metal (V)
CuIrO6,Ca2CuIrO6 to Ca3CuIrO6,2 to 3,3.04
CuO,CuO to CaCu2O2,0 to 0.5,2.47


# Mixtures of solids and their lowest-energy products at 0 K

3 CuO + 2 Dy -> 3 Cu + Dy2O3   -14.57 ± 0.16 eV
3 Ho2S3 + Nd2S3 -> 2 NdHo3S6   -0.24 ± 0.5 eV


# Crystal structures of Cu8O7 (±7 meV/atom)

A) Cm, 167.4 Å³ per formula unit, energy above the lowest 0 meV/atom; a = 11.488 Å, b = 5.762 Å, c = 5.887 Å, β = 120.8 °
   Cu: 3 to 4 O at 1.83–2.25 Å
   O: 4 Cu at 1.83–2.25 Å
B) C2, 152.4 Å³ per formula unit, energy above the lowest 46 meV/atom; a = 9.738 Å, b = 6.271 Å, c = 6.417 Å, β = 129.0 °
   Cu: 3 to 5 O at 1.89–2.35 Å
   O: 4 to 6 Cu at 1.89–2.35 Å
C) C2, 167.2 Å³ per formula unit, energy above the lowest 10 meV/atom; a = 8.138 Å, b = 8.129 Å, c = 6.455 Å, β = 128.5 °
   Cu: 3 to 4 O at 1.86–1.98 Å
   O: 4 Cu at 1.86–1.98 Å


# Reactions of solids, 0 K

CuO + PbO -> CuPbO2   0.07 ± 0.07 eV
3 CsBr + MnBr2 -> Cs3MnBr5   -0.28 ± 0.07 eV
Cs2O + 3 Tl2O3 -> 2 CsTl3O5   -2.04 ± 0.3 eV
NaCl + KCl -> KNaCl2   0.07 ± 0.03 eV